# Relaxed crystal structures (calculated, ±1.2 kcal/mol per atom)

Li2PdAl
Space group F-43m (No. 216), 16 atoms in the conventional cell
Cell: a = 6.045 Å
Li ×4 at 0.2500 0.2500 0.2500
Li ×4 at 0.5000 0.0000 0.0000
Al ×4 at 0.5000 0.0000 0.5000
Pd ×4 at 0.2500 0.2500 0.7500
Volume 55.2 Å³ per formula unit, formation energy −45 kcal/mol

---

Li2PmAl
Space group Fm-3m (No. 225), 16 atoms in the conventional cell
Cell: a = 6.789 Å
Li ×8 at 0.7500 0.2500 0.7500
Pm ×4 at 0.5000 0.5000 0.0000
Al ×4 at 0.5000 0.5000 0.5000
Volume 78.2 Å³ per formula unit, formation energy −18 kcal/mol

---

LiPtAl
Space group P6_3/mmc (No. 194), 6 atoms in the conventional cell
Cell: a = 4.114 Å, c = 5.353 Å
Li ×2 at 0.6667 0.3333 0.2500
Al ×2 at 0.6667 0.3333 0.7500
Pt ×2 at 0.0000 0.0000 0.5000
Volume 39.2 Å³ per formula unit, formation energy −47 kcal/mol

---

# Relaxed crystal structures (±0.05 eV/atom)

### Li2PtAl
Space group F-43m (No. 216), 16 atoms in the conventional cell
Cell: a = 5.989 Å
Li ×4 at 0.5000 0.0000 0.5000; neighbours 4 Al at 2.59 Å, 4 Li at 2.59 Å, 6 Pt at 2.99 Å
Li ×4 at 0.7500 0.2500 0.7500; neighbours 4 Pt at 2.59 Å, 4 Li at 2.59 Å, 6 Al at 2.99 Å
Al ×4 at 0.7500 0.2500 0.2500; neighbours 10 Li at 2.59–2.99 Å, 4 Pt at 2.59 Å
Pt ×4 at 0.5000 0.0000 0.0000; neighbours 10 Li at 2.59–2.99 Å, 4 Al at 2.59 Å
Volume 53.7 Å³ per formula unit, formation energy −0.632 eV/atom

---

### Li2RhAl
Space group F-43m (No. 216), 16 atoms in the conventional cell
Cell: a = 5.946 Å
Li ×4 at 0.5000 0.0000 0.5000; neighbours 4 Li at 2.57 Å, 4 Al at 2.57 Å, 6 Rh at 2.97 Å
Li ×4 at 0.2500 0.2500 0.2500; neighbours 4 Rh at 2.57 Å, 4 Li at 2.57 Å, 6 Al at 2.97 Å
Al ×4 at 0.2500 0.7500 0.2500; neighbours 10 Li at 2.57–2.97 Å, 4 Rh at 2.57 Å
Rh ×4 at 0.0000 0.0000 0.5000; neighbours 10 Li at 2.57–2.97 Å, 4 Al at 2.57 Å
Volume 52.6 Å³ per formula unit, formation energy −0.419 eV/atom